Crystal structures (computed, machine-learned potential, ±0.05 eV per atom)

Sr10IrN8
Space group C2/m (No. 12), 38 atoms in the conventional cell
Cell: a = 22.000 Å, b = 4.877 Å, c = 8.500 Å, β = 110.20 °
Sr ×4 at 0.2056 0.0000 0.6224
Sr ×4 at 0.0325 0.0000 0.3379
Sr ×4 at 0.3570 0.0000 0.7541
Sr ×4 at 0.4032 0.0000 0.2497
Sr ×4 at 0.1942 0.0000 0.0289
Ir ×2 at 0.0000 0.5000 0.0000
N ×4 at 0.0917 0.0000 0.6482
N ×4 at 0.1838 0.0000 0.3223
N ×4 at 0.3057 0.0000 0.9780
N ×4 at 0.4813 0.0000 0.7790
Volume 428.0 Å³ per formula unit, formation energy -8.08 eV per formula unit

Sr7IrN6
Space group Pbcn (No. 60), 56 atoms in the conventional cell
Cell: a = 11.674 Å, b = 6.558 Å, c = 14.099 Å
Sr ×8 at 0.0369 0.7329 0.9790
Sr ×8 at 0.2179 0.8692 0.6325
Sr ×8 at 0.2917 0.6010 0.8891
Sr ×4 at 0.0000 0.4441 0.7500
Ir ×4 at 0.0000 0.9272 0.7500
N ×8 at 0.1280 0.7503 0.8034
N ×8 at 0.1685 0.5969 0.5153
N ×8 at 0.4795 0.5815 0.6330
Volume 269.9 Å³ per formula unit, formation energy -5.90 eV per formula unit

Zn2IrN3
Space group Cmc2_1 (No. 36), 24 atoms in the conventional cell
Cell: a = 9.818 Å, b = 5.630 Å, c = 5.310 Å
Zn ×8 at 0.1677 0.1760 0.9672
Ir ×4 at 0.5000 0.8025 0.4803
N ×8 at 0.1593 0.1646 0.3469
N ×4 at 0.5000 0.8709 0.8358
Volume 73.4 Å³ per formula unit, formation energy 2.82 eV per formula unit

Zr4Ir2N
Space group Fd-3m (No. 227), 112 atoms in the conventional cell, origin choice 2
Cell: a = 12.347 Å
Zr ×16 at 0.0000 0.2500 0.7500
Zr ×48 at 0.8750 0.3750 0.1907
Ir ×32 at 0.7860 0.4640 0.9640
N ×16 at 0.5000 0.7500 0.2500
Volume 117.6 Å³ per formula unit, formation energy -7.93 eV per formula unit
Same arrangement of atoms: Zr4Re2N, Fe2Ta4N, Fe2Zr4N

Na2IrO3
Space group C2/m (No. 12), 24 atoms in the conventional cell
Cell: a = 5.423 Å, b = 9.364 Å, c = 5.559 Å, β = 109.29 °
Na ×2 at 0.0000 0.0000 0.5000
Na ×2 at 0.5000 0.0000 0.0000
Na ×4 at 0.5000 0.3412 0.0000
Ir ×4 at 0.5000 0.1672 0.5000
O ×8 at 0.2528 0.1833 0.7073
O ×4 at 0.2939 0.0000 0.2912
Volume 66.6 Å³ per formula unit, formation energy -8.16 eV per formula unit

Rb2Na2IrO4
Space group P2_1/c (No. 14), 36 atoms in the conventional cell
Cell: a = 6.224 Å, b = 10.952 Å, c = 9.733 Å, β = 115.34 °
Rb ×4 at 0.1470 0.8681 0.2719
Rb ×4 at 0.1753 0.1333 0.5054
Na ×4 at 0.5596 0.6115 0.5912
Na ×4 at 0.0648 0.6096 0.4109
Ir ×4 at 0.4905 0.8673 0.7362
O ×4 at 0.7072 0.9560 0.9117
O ×4 at 0.7708 0.4539 0.7573
O ×4 at 0.2460 0.2782 0.7630
O ×4 at 0.2832 0.7275 0.0670
Volume 149.9 Å³ per formula unit, formation energy -12.40 eV per formula unit

NaSr3IrO6
Space group C2/c (No. 15), 44 atoms in the conventional cell
Cell: a = 9.486 Å, b = 9.617 Å, c = 6.694 Å, β = 91.29 °
Na ×4 at 0.5000 0.7464 0.7500
Sr ×4 at 0.5000 0.6076 0.2500
Sr ×8 at 0.6776 0.0698 0.8915
Ir ×4 at 0.7500 0.7500 0.0000
O ×8 at 0.0708 0.6494 0.5542
O ×8 at 0.6392 0.4192 0.4229
O ×8 at 0.7398 0.1861 0.2233
Volume 152.6 Å³ per formula unit, formation energy -25.73 eV per formula unit

NaTbIrO4
Space group Amm2 (No. 38), 42 atoms in the conventional cell
Cell: a = 3.221 Å, b = 15.973 Å, c = 9.445 Å
Na ×2 at 0.5000 0.5000 0.5206
Na ×4 at 0.0000 0.6496 0.6506
Tb ×4 at 0.0000 0.3266 0.9885
Tb ×2 at 0.0000 0.5000 0.2038
Ir ×2 at 0.5000 0.5000 0.8326
Ir ×4 at 0.5000 0.3381 0.3344
O ×2 at 0.0000 0.5000 0.9632
O ×4 at 0.0000 0.2725 0.2705
O ×2 at 0.0000 0.5000 0.7002
O ×4 at 0.0000 0.4103 0.3982
O ×4 at 0.5000 0.6240 0.8390
O ×4 at 0.5000 0.7732 0.0140
O ×4 at 0.5000 0.5981 0.1446
Volume 81.0 Å³ per formula unit, formation energy -15.01 eV per formula unit